# Crystal structures (calculated, from a machine-learned potential, ±0.05 eV/atom)

### ZnMnSe2
Space group P3m1 (No. 156), 4 atoms in the conventional cell
Cell: a = 4.070 Å, c = 6.709 Å
Mn ×1 at 0.6667 0.3333 0.4974
Zn ×1 at 0.0000 0.0000 0.9997
Se ×1 at 0.6667 0.3333 0.1171
Se ×1 at 0.0000 0.0000 0.6338
Volume 96.3 Å³ per formula unit, formation energy -0.925 eV/atom

### Mn5Si3
Space group P-1 (No. 2), 16 atoms in the conventional cell
Cell: a = 4.881 Å, b = 6.591 Å, c = 6.731 Å, α = 104.27 °, β = 92.82 °, γ = 90.33 °
Mn ×2 at 0.4958 0.1946 0.9198
Mn ×2 at 0.0128 0.8056 0.0792
Mn ×2 at 0.2344 0.4999 0.7178
Mn ×2 at 0.2938 0.7602 0.4249
Mn ×2 at 0.2700 0.2043 0.2761
Si ×2 at 0.7460 0.5066 0.8930
Si ×2 at 0.7615 0.1232 0.1986
Si ×2 at 0.7974 0.8760 0.4029
Volume 104.8 Å³ per formula unit, formation energy -0.137 eV/atom

### Mn5Si2
Space group P4_12_12 (No. 92), 56 atoms in the conventional cell
Cell: a = 8.784 Å, c = 8.834 Å
Mn ×8 at 0.4266 0.8260 0.4198
Mn ×8 at 0.1704 0.7699 0.5927
Mn ×4 at 0.1332 0.8668 0.2500
Mn ×4 at 0.4575 0.5425 0.2500
Mn ×8 at 0.3705 0.5462 0.5333
Mn ×8 at 0.4571 0.7267 0.7059
Si ×8 at 0.3820 0.9738 0.6634
Si ×8 at 0.3731 0.7914 0.1532
Volume 85.2 Å³ per formula unit, formation energy -0.125 eV/atom

### Mn4Si7
Space group P-4c2 (No. 116), 44 atoms in the conventional cell
Cell: a = 5.489 Å, c = 17.356 Å
Mn ×2 at 0.5000 0.5000 0.7500
Mn ×4 at 0.5000 0.0000 0.3083
Mn ×4 at 0.0000 0.0000 0.8699
Mn ×2 at 0.5000 0.5000 0.5000
Mn ×4 at 0.0000 0.5000 0.9351
Si ×8 at 0.3010 0.3444 0.6129
Si ×8 at 0.2704 0.8467 0.9608
Si ×8 at 0.1781 0.6583 0.8174
Si ×4 at 0.1654 0.8346 0.2500
Volume 130.7 Å³ per formula unit, formation energy -0.327 eV/atom